# Crystal structure (computed, ±0.03 eV per atom)

AgSrO2
Space group P4/mmm (No. 123), 4 atoms in the conventional cell
Cell: a = 4.176 Å, c = 3.338 Å
Sr ×1 at 0.0000 0.0000 0.5000; neighbours 8 O at 2.67 Å
Ag ×1 at 0.5000 0.5000 0.0000; neighbours 4 O at 2.09 Å
O ×2 at 0.5000 0.0000 0.0000; neighbours 2 Ag at 2.09 Å, 4 Sr at 2.67 Å
Volume 58.2 Å³ per formula unit, formation energy -6.58 eV per formula unit